## Relaxed crystal structure (calculated, ±0.05 eV per atom)

### Mg2Ti
Space group Cmcm (No. 63), 12 atoms in the conventional cell
Cell: a = 3.016 Å, b = 16.410 Å, c = 4.929 Å
Mg ×4; neighbours 10 Mg at 3.00–3.30 Å, 2 Ti at 3.12 Å
Mg ×4; neighbours 6 Ti at 2.95–3.06 Å, 6 Mg at 3.00–3.30 Å
Ti ×4; neighbours 4 Ti at 2.89–3.02 Å, 8 Mg at 2.95–3.12 Å
Volume 61.0 Å³ per formula unit, formation energy 0.39 eV per formula unit


## Relaxed crystal structures

MgTi5
Space group Cm (No. 8), 12 atoms in the conventional cell
Cell: a = 10.896 Å, b = 2.931 Å, c = 6.999 Å, β = 104.59 °
Mg ×2 at 0.3922 0.0000 0.2834
Ti ×2 at 0.0001 0.0000 0.9884
Ti ×2 at 0.1646 0.5000 0.3333
Ti ×2 at 0.0615 0.0000 0.6134
Ti ×2 at 0.3318 0.0000 0.6724
Ti ×2 at 0.2165 0.5000 0.9424
Volume 108.2 Å³ per formula unit, formation energy 0.49 eV per formula unit

Mg2Ti
Space group Cm (No. 8), 12 atoms in the conventional cell
Cell: a = 11.568 Å, b = 2.949 Å, c = 7.438 Å, β = 104.78 °
Mg ×2 at 0.9945 0.0000 0.9943
Mg ×2 at 0.6651 0.0000 0.3299
Mg ×2 at 0.8287 0.5000 0.6538
Mg ×2 at 0.7259 0.0000 0.9524
Ti ×2 at 0.9034 0.5000 0.3051
Ti ×2 at 0.5489 0.5000 0.5979
Volume 61.3 Å³ per formula unit, formation energy 0.45 eV per formula unit

Mg2Ti
Space group P6_3/mmc (No. 194), 6 atoms in the conventional cell
Cell: a = 3.029 Å, c = 15.325 Å
Mg ×4 at 0.6667 0.3333 0.4126
Ti ×2 at 0.3333 0.6667 0.2500
Volume 60.9 Å³ per formula unit, formation energy 0.44 eV per formula unit

Mg3Ti4
Space group P6_3/m (No. 176), 14 atoms in the conventional cell
Cell: a = 8.038 Å, c = 4.743 Å
Mg ×6 at 0.8033 0.0512 0.7500
Ti ×6 at 0.6202 0.1023 0.2500
Ti ×2 at 0.3333 0.6667 0.2500
Volume 132.7 Å³ per formula unit, formation energy 0.84 eV per formula unit

MgTi
Space group Pbcm (No. 57), 24 atoms in the conventional cell
Cell: a = 9.205 Å, b = 14.069 Å, c = 3.645 Å
Mg ×4 at 0.3732 0.4949 0.7500
Mg ×4 at 0.8772 0.5015 0.7500
Mg ×4 at 0.6265 0.3310 0.7500
Ti ×4 at 0.3582 0.3227 0.2500
Ti ×4 at 0.8953 0.3232 0.2500
Ti ×4 at 0.1266 0.3214 0.7500
Volume 39.3 Å³ per formula unit, formation energy 0.19 eV per formula unit

Mg2Ti
Space group R32 (No. 155), 18 atoms in the conventional cell
Cell: a = 5.284 Å, c = 15.193 Å
Mg ×9 at 0.6684 0.0017 0.6667
Mg ×3 at 0.0000 0.0000 0.5000
Ti ×6 at 0.3333 0.6667 0.5035
Volume 61.2 Å³ per formula unit, formation energy 0.66 eV per formula unit